Crystal structures (calculated, ±0.03 eV/atom)

### K2MoP2O9
Space group C2/c (No. 15), 112 atoms in the conventional cell
Cell: a = 13.613 Å, b = 7.920 Å, c = 15.437 Å, β = 98.80 °
K ×8 at 0.3556 0.3360 0.7619; neighbours 10 O at 2.64–3.36 Å
K ×8 at 0.8590 0.0869 0.5234; neighbours 8 O at 2.74–3.35 Å
Mo ×8 at 0.6152 0.8558 0.6363; neighbours 6 O at 1.70–2.15 Å
P ×8 at 0.3698 0.9194 0.6550; neighbours 4 O at 1.48–1.61 Å
P ×8 at 0.4617 0.2005 0.5757; neighbours 4 O at 1.49–1.60 Å
O ×8 at 0.2752 0.8321 0.6215; neighbours 1 P at 1.48 Å, 3 K at 2.72–2.81 Å
O ×8 at 0.4623 0.8197 0.6449; neighbours 1 P at 1.51 Å, 1 Mo at 2.12 Å, 1 K at 2.84 Å
O ×8 at 0.4724 0.3529 0.6325; neighbours 1 P at 1.49 Å, 3 K at 2.64–2.80 Å
O ×8 at 0.5533 0.0902 0.5822; neighbours 1 P at 1.51 Å, 1 Mo at 2.15 Å, 2 K at 3.19–3.35 Å
O ×8 at 0.4278 0.2551 0.4798; neighbours 1 P at 1.54 Å, 1 Mo at 2.00 Å, 2 K at 2.90–3.17 Å
O ×8 at 0.3708 0.0896 0.5987; neighbours 2 P at 1.60 Å, 1 K at 3.22 Å
O ×8 at 0.3765 0.9867 0.7501; neighbours 1 P at 1.55 Å, 1 Mo at 2.03 Å, 2 K at 2.79–3.36 Å
O ×8 at 0.7257 0.9265 0.6115; neighbours 1 Mo at 1.70 Å, 2 K at 2.74–2.79 Å
O ×8 at 0.6483 0.6720 0.6898; neighbours 1 Mo at 1.70 Å, 2 K at 2.77–3.15 Å
Volume 205.6 Å³ per formula unit, formation energy -2.432 eV/atom

### KMo2P4O14
Space group P-1 (No. 2), 21 atoms in the conventional cell
Cell: a = 4.888 Å, b = 7.250 Å, c = 8.065 Å, α = 90.28 °, β = 92.70 °, γ = 105.37 °
K ×1 at 0.0000 0.5000 0.0000; neighbours 10 O at 2.58–3.39 Å
Mo ×1 at 0.0000 0.5000 0.5000; neighbours 6 O at 2.06–2.10 Å
Mo ×1 at 0.5000 0.0000 0.0000; neighbours 6 O at 1.99–2.07 Å
P ×2 at 0.3747 0.2628 0.3015; neighbours 4 O at 1.49–1.62 Å
P ×2 at 0.0160 0.1138 0.7488; neighbours 4 O at 1.49–1.58 Å
O ×2 at 0.2772 0.0478 0.7996; neighbours 1 P at 1.52 Å, 1 Mo at 1.99 Å
O ×2 at 0.1405 0.8544 0.0969; neighbours 1 P at 1.54 Å, 1 Mo at 1.99 Å, 1 K at 2.58 Å
O ×2 at 0.1943 0.0532 0.3563; neighbours 2 P at 1.58–1.62 Å
O ×2 at 0.1805 0.3945 0.3016; neighbours 1 P at 1.51 Å, 1 Mo at 2.10 Å, 1 K at 2.73 Å
O ×2 at 0.6177 0.3119 0.4272; neighbours 1 P at 1.49 Å, 1 Mo at 2.06 Å
O ×2 at 0.0915 0.2912 0.6501; neighbours 1 P at 1.49 Å, 1 Mo at 2.07 Å, 1 K at 3.30 Å
O ×2 at 0.4576 0.2420 0.1224; neighbours 1 P at 1.54 Å, 1 Mo at 2.07 Å, 2 K at 3.02–3.39 Å
Volume 275.2 Å³ per formula unit, formation energy -2.350 eV/atom